# Relaxed crystal structures (calculated, ±5 kJ/mol per atom)

Mg2Sb
Space group I4/mmm (No. 139), 12 atoms in the conventional cell
Cell: a = 4.321 Å, c = 14.805 Å
Mg ×4; neighbours 4 Sb at 3.01 Å, 8 Mg at 3.06–3.25 Å
Mg ×4; neighbours 5 Sb at 2.89–3.07 Å, 4 Mg at 3.25 Å
Sb ×4; neighbours 9 Mg at 2.89–3.07 Å
Volume 69.1 Å³ per formula unit, formation energy -108 kJ/mol

---

CaAlTaO5
Space group P2_1/c (No. 14), 32 atoms in the conventional cell
Cell: a = 6.685 Å, b = 8.925 Å, c = 7.627 Å, β = 118.75 °
Ca ×4; neighbours 7 O at 2.30–2.72 Å
Ta ×2; neighbours 6 O at 1.95–2.00 Å
Ta ×2; neighbours 6 O at 1.95–2.00 Å
Al ×4; neighbours 4 O at 1.75 Å
O ×4; neighbours 1 Al at 1.76 Å, 1 Ta at 2.00 Å, 2 Ca at 2.43–2.72 Å
O ×4; neighbours 1 Al at 1.75 Å, 1 Ta at 1.97 Å, 1 Ca at 2.42 Å
O ×4; neighbours 2 Ta at 1.95 Å, 1 Ca at 2.30 Å
O ×4; neighbours 1 Al at 1.76 Å, 1 Ta at 2.00 Å, 2 Ca at 2.43–2.71 Å
O ×4; neighbours 1 Al at 1.75 Å, 1 Ta at 1.97 Å, 1 Ca at 2.42 Å
Volume 99.7 Å³ per formula unit, formation energy -2608 kJ/mol

---

PbPSe3
Space group P2_1/c (No. 14), 20 atoms in the conventional cell
Cell: a = 6.900 Å, b = 7.613 Å, c = 11.697 Å, β = 124.40 °
P ×4; neighbours 3 Se at 2.18 Å, 1 P at 2.23 Å
Pb ×4; neighbours 8 Se at 3.08–3.30 Å
Se ×4; neighbours 1 P at 2.19 Å, 3 Pb at 3.19–3.30 Å
Se ×4; neighbours 1 P at 2.19 Å, 3 Pb at 3.13–3.28 Å
Se ×4; neighbours 1 P at 2.18 Å, 2 Pb at 3.08–3.10 Å
Volume 126.8 Å³ per formula unit, formation energy -165 kJ/mol

---

Cu3Y2S6
Space group Pnma (No. 62), 44 atoms in the conventional cell
Cell: a = 13.930 Å, b = 9.884 Å, c = 6.461 Å
Y ×8; neighbours 6 S at 2.67–2.86 Å
Cu ×8; neighbours 4 S at 2.29–2.36 Å
Cu ×4; neighbours 4 S at 2.23–2.35 Å
S ×8; neighbours 1 S at 2.10 Å, 1 Cu at 2.30 Å, 2 Y at 2.78–2.86 Å
S ×4; neighbours 1 Cu at 2.23 Å, 2 Y at 2.67 Å
S ×8; neighbours 3 Cu at 2.29–2.36 Å, 2 Y at 2.72–2.74 Å
S ×4; neighbours 3 Cu at 2.30–2.35 Å, 2 Y at 2.71 Å
Volume 222.4 Å³ per formula unit, formation energy -1115 kJ/mol

---

V2OF5
Space group P1 (No. 1), 24 atoms in the conventional cell
Cell: a = 4.855 Å, b = 8.114 Å, c = 8.379 Å, α = 115.19 °, β = 90.56 °, γ = 104.31 °
V ×1; neighbours 5 F at 1.90–1.97 Å, 1 O at 1.95 Å
V ×1; neighbours 1 O at 1.63 Å, 5 F at 1.92–2.08 Å
V ×1; neighbours 1 O at 1.64 Å, 5 F at 1.93–1.99 Å
V ×1; neighbours 1 O at 1.64 Å, 5 F at 1.90–2.00 Å
V ×1; neighbours 4 F at 1.89–1.97 Å, 2 O at 1.94–2.07 Å
V ×1; neighbours 6 F at 1.89–1.98 Å
O ×1; neighbours 2 V at 1.64–1.95 Å
O ×1; neighbours 2 V at 1.64–1.94 Å
O ×1; neighbours 2 V at 1.63–2.07 Å
F ×1; neighbours 2 V at 1.92–1.99 Å
F ×1; neighbours 2 V at 1.93–1.96 Å
F ×1; neighbours 2 V at 1.90–2.08 Å
F ×1; neighbours 2 V at 1.92–1.99 Å
F ×1; neighbours 2 V at 1.94–1.97 Å
F ×1; neighbours 2 V at 1.93–1.95 Å
F ×1; neighbours 2 V at 1.93–1.97 Å
F ×1; neighbours 2 V at 1.93–1.96 Å
F ×1; neighbours 2 V at 1.91–1.98 Å
F ×1; neighbours 2 V at 1.89–2.00 Å
F ×1; neighbours 2 V at 1.89 Å
F ×1; neighbours 2 V at 1.92–1.97 Å
F ×1; neighbours 2 V at 1.95–1.97 Å
F ×1; neighbours 2 V at 1.94 Å
F ×1; neighbours 2 V at 1.92–1.96 Å
Volume 95.6 Å³ per formula unit, formation energy -2266 kJ/mol

---

BiRu3C9O9
Space group P-1 (No. 2), 44 atoms in the conventional cell
Cell: a = 7.637 Å, b = 8.532 Å, c = 12.671 Å, α = 94.71 °, β = 101.07 °, γ = 104.06 °
Bi ×2; neighbours 3 Ru at 2.61–3.07 Å, 1 Bi at 3.10 Å
Ru ×2; neighbours 3 C at 1.89–1.93 Å, 1 Bi at 2.65 Å, 2 Ru at 2.73–2.96 Å
Ru ×2; neighbours 3 C at 1.89–1.93 Å, 1 Bi at 2.61 Å, 2 Ru at 2.72–2.96 Å
Ru ×2; neighbours 3 C at 1.89 Å, 2 Ru at 2.72 Å, 1 Bi at 3.07 Å
C ×2; neighbours 1 O at 1.14 Å, 1 Ru at 1.91 Å
C ×2; neighbours 1 O at 1.14 Å, 1 Ru at 1.93 Å
C ×2; neighbours 1 O at 1.15 Å, 1 Ru at 1.89 Å
C ×2; neighbours 1 O at 1.14 Å, 1 Ru at 1.93 Å
C ×2; neighbours 1 O at 1.15 Å, 1 Ru at 1.89 Å
C ×2; neighbours 1 O at 1.14 Å, 1 Ru at 1.91 Å
C ×2; neighbours 1 O at 1.15 Å, 1 Ru at 1.90 Å
C ×2; neighbours 1 O at 1.14 Å, 1 Ru at 1.89 Å
C ×2; neighbours 1 O at 1.14 Å, 1 Ru at 1.89 Å
O ×2; neighbours 1 C at 1.15 Å
O ×2; neighbours 1 C at 1.15 Å
O ×2; neighbours 1 C at 1.14 Å
O ×2; neighbours 1 C at 1.15 Å
O ×2; neighbours 1 C at 1.14 Å
O ×2; neighbours 1 C at 1.14 Å
O ×2; neighbours 1 C at 1.14 Å
O ×2; neighbours 1 C at 1.14 Å
O ×2; neighbours 1 C at 1.14 Å
Volume 389.4 Å³ per formula unit, formation energy -1198 kJ/mol


# Relaxed crystal structure (±4 kJ/mol per atom)

### CuPuO3
Space group Pm-3m (No. 221), 5 atoms in the conventional cell
Cell: a = 3.783 Å
Pu ×1 at 0.5000 0.5000 0.5000
Cu ×1 at 0.0000 0.0000 0.0000
O ×3 at 0.5000 0.0000 0.0000
Volume 54.1 Å³ per formula unit, formation energy -971 kJ/mol
Same arrangement of atoms: CsThO3, ThReO3, BaHfS3, CaSiO3